## Crystal structure (calculated, ±3 kJ/mol per atom)

### Na2RhAuF6
Space group C2/m (No. 12), 20 atoms in the conventional cell
Cell: a = 6.858 Å, b = 8.718 Å, c = 5.427 Å, β = 117.13 °
Na ×4 at 0.5000 0.7233 0.0000; neighbours 6 F at 2.21–2.43 Å
Rh ×2 at 0.0000 0.0000 0.5000; neighbours 6 F at 1.96–1.99 Å
Au ×2 at 0.5000 0.0000 0.5000; neighbours 2 F at 2.02 Å
F ×8 at 0.1848 0.1587 0.7547; neighbours 1 Rh at 1.96 Å, 2 Na at 2.21–2.29 Å
F ×4 at 0.8306 0.0000 0.7157; neighbours 1 Rh at 1.99 Å, 1 Au at 2.02 Å, 2 Na at 2.43 Å
Volume 144.4 Å³ per formula unit, formation energy -1877 kJ/mol